# Relaxed crystal structures (calculated, from a machine-learned potential, ±0.05 eV/atom)

### Na2AlInP2SO12
Space group P1 (No. 1), 114 atoms in the conventional cell
Cell: a = 8.545 Å, b = 8.555 Å, c = 21.658 Å, α = 89.70 °, β = 89.70 °, γ = 60.24 °
Na: neighbours 6 to 9 O at 2.23–2.99 Å
Al: neighbours 6 O at 1.80–2.12 Å
In: neighbours 6 O at 2.03–2.29 Å
P: neighbours 4 O at 1.50–1.55 Å
S: neighbours 4 O at 1.45–1.48 Å
O: neighbours 0 to 1 S at 1.45–1.48 Å, 0 to 1 Al at 1.80–2.12 Å, 0 to 1 P at 1.50–1.55 Å, 0 to 2 Na at 2.23–2.99 Å, 0 to 1 In at 2.03–2.29 Å
Volume 229.1 Å³ per formula unit, formation energy −2.425 eV/atom

### CrVO4
Space group Cmcm (No. 63), 24 atoms in the conventional cell
Cell: a = 5.560 Å, b = 8.218 Å, c = 5.983 Å
V ×4 at 0.5000 0.8578 0.7500; neighbours 4 O at 1.65–1.80 Å
Cr ×4 at 0.5000 0.5000 0.0000; neighbours 6 O at 1.96–1.99 Å
O ×8 at 0.7670 0.0193 0.2500; neighbours 1 V at 1.80 Å, 2 Cr at 1.99 Å
O ×8 at 0.5000 0.2621 0.4720; neighbours 1 V at 1.65 Å, 1 Cr at 1.96 Å
Volume 68.3 Å³ per formula unit, formation energy −2.366 eV/atom

### Sb
Space group Pm-3m (No. 221), 1 atoms in the conventional cell
Cell: a = 3.052 Å
Sb ×1 at 0.0000 0.0000 0.0000; neighbours 6 Sb at 3.05 Å
Volume 28.4 Å³ per formula unit, formation energy 0.044 eV/atom

### Li2V5O10
Space group P-1 (No. 2), 34 atoms in the conventional cell
Cell: a = 5.007 Å, b = 7.563 Å, c = 10.131 Å, α = 75.36 °, β = 76.95 °, γ = 77.24 °
Li ×2 at 0.4639 0.5839 0.1144; neighbours 4 O at 1.93–2.17 Å
Li ×2 at 0.4669 0.6059 0.5993; neighbours 5 O at 1.93–2.31 Å
V ×1 at 0.5000 0.0000 0.5000; neighbours 6 O at 1.97–2.03 Å
V ×2 at 0.9688 0.3192 0.0726; neighbours 6 O at 1.69–2.26 Å, 1 V at 2.81 Å
V ×2 at 0.9839 0.3148 0.5647; neighbours 6 O at 1.77–2.14 Å, 1 V at 2.80 Å
V ×1 at 0.5000 0.0000 0.0000; neighbours 6 O at 1.98–2.04 Å
V ×2 at 0.0466 0.1030 0.3449; neighbours 6 O at 1.90–2.09 Å
V ×2 at 0.0472 0.1112 0.8444; neighbours 6 O at 1.74–2.10 Å
O ×2 at 0.7803 0.1313 0.0265; neighbours 4 V at 1.99–2.10 Å
O ×2 at 0.7781 0.1337 0.5244; neighbours 4 V at 1.98–2.09 Å, 1 Li at 2.31 Å
O ×2 at 0.2241 0.4844 0.0382; neighbours 2 V at 1.85–1.90 Å, 2 Li at 1.93–2.01 Å
O ×2 at 0.2176 0.4926 0.5400; neighbours 2 V at 1.82–1.91 Å, 2 Li at 1.93–2.01 Å
O ×2 at 0.2097 0.0691 0.1557; neighbours 4 V at 1.96–2.09 Å
O ×2 at 0.2120 0.0625 0.6661; neighbours 4 V at 1.90–2.14 Å
O ×2 at 0.7322 0.7772 0.1084; neighbours 3 V at 1.74–2.26 Å, 1 Li at 2.17 Å
O ×2 at 0.7294 0.7755 0.5914; neighbours 3 V at 1.90–2.03 Å, 1 Li at 2.01 Å
O ×2 at 0.8045 0.3255 0.2372; neighbours 2 V at 1.69–2.06 Å, 1 Li at 1.99 Å
O ×2 at 0.8202 0.3101 0.7399; neighbours 2 V at 1.77–1.91 Å, 1 Li at 2.00 Å
Volume 178.0 Å³ per formula unit, formation energy −2.468 eV/atom

### EuRh2
Space group Fd-3m (No. 227), 24 atoms in the conventional cell, origin choice 2
Cell: a = 7.532 Å
Eu ×8 at 0.6250 0.1250 0.6250; neighbours 12 Rh at 3.12 Å, 4 Eu at 3.26 Å
Rh ×16 at 0.5000 0.7500 0.7500; neighbours 6 Rh at 2.66 Å, 6 Eu at 3.12 Å
Volume 53.4 Å³ per formula unit, formation energy −0.380 eV/atom

### LiMn8O16
Space group P-4m2 (No. 115), 25 atoms in the conventional cell
Cell: a = 5.703 Å, c = 8.050 Å
Li ×1 at 0.5000 0.5000 0.0000; neighbours 4 O at 1.92 Å
Mn ×4 at 0.2472 0.0000 0.8737; neighbours 6 O at 1.90–1.93 Å, 1 Mn at 2.82 Å
Mn ×4 at 0.7510 0.5000 0.3774; neighbours 6 O at 1.89–1.93 Å
O ×4 at 0.7211 0.0000 0.6376; neighbours 3 Mn at 1.90 Å
O ×4 at 0.2252 0.5000 0.1386; neighbours 1 Li at 1.92 Å, 3 Mn at 1.93 Å
O ×4 at 0.2781 0.5000 0.6113; neighbours 3 Mn at 1.89–1.91 Å
O ×4 at 0.7776 0.0000 0.1113; neighbours 3 Mn at 1.90–1.92 Å
Volume 261.8 Å³ per formula unit, formation energy −1.850 eV/atom